## Crystal structures (calculated, ±0.05 eV/atom)

Rb3GaH6P6O18
Space group P1 (No. 1), 34 atoms in the conventional cell
Cell: a = 6.472 Å, b = 9.704 Å, c = 10.219 Å, α = 115.57 °, β = 93.90 °, γ = 106.16 °
Rb ×1 at 0.5187 0.3288 0.5963; neighbours 6 O at 2.82–3.32 Å, 1 H at 3.02 Å
Rb ×1 at 0.7180 0.7818 0.3541; neighbours 8 O at 2.82–3.44 Å
Rb ×1 at 0.0289 0.5400 0.9810; neighbours 8 O at 2.83–3.14 Å
Ga ×1 at 0.0452 0.0029 0.9732; neighbours 6 O at 1.94–1.98 Å
P ×1 at 0.4228 0.3298 0.0596; neighbours 1 H at 1.39 Å, 3 O at 1.50–1.53 Å
P ×1 at 0.0836 0.7094 0.6833; neighbours 1 H at 1.39 Å, 3 O at 1.51–1.54 Å
P ×1 at 0.2625 0.9620 0.2440; neighbours 1 H at 1.39 Å, 3 O at 1.51–1.55 Å
P ×1 at 0.5924 0.7518 0.9446; neighbours 1 H at 1.39 Å, 3 O at 1.50–1.54 Å
P ×1 at 0.9495 0.2402 0.2872; neighbours 1 H at 1.39 Å, 3 O at 1.50–1.54 Å
P ×1 at 0.7380 0.0860 0.7959; neighbours 1 H at 1.39 Å, 3 O at 1.51–1.55 Å
H ×1 at 0.3910 0.2992 0.9125; neighbours 1 P at 1.39 Å
H ×1 at 0.2650 0.6859 0.6235; neighbours 1 P at 1.39 Å
H ×1 at 0.4375 0.0976 0.2687; neighbours 1 P at 1.39 Å, 1 Rb at 3.02 Å
H ×1 at 0.5048 0.8670 0.0312; neighbours 1 P at 1.39 Å
H ×1 at 0.9008 0.3793 0.3133; neighbours 1 P at 1.39 Å
H ×1 at 0.6059 0.0575 0.8891; neighbours 1 P at 1.39 Å
O ×1 at 0.3328 0.1706 0.0621; neighbours 1 P at 1.50 Å, 1 Ga at 1.94 Å
O ×1 at 0.1758 0.8669 0.8261; neighbours 1 P at 1.51 Å, 1 Ga at 1.95 Å
O ×1 at 0.1007 0.9114 0.1049; neighbours 1 P at 1.51 Å, 1 Ga at 1.97 Å, 1 Rb at 3.14 Å
O ×1 at 0.7582 0.8283 0.8787; neighbours 1 P at 1.50 Å, 1 Ga at 1.96 Å
O ×1 at 0.9098 0.1404 0.1215; neighbours 1 P at 1.50 Å, 1 Ga at 1.98 Å
O ×1 at 0.9676 0.0945 0.8473; neighbours 1 P at 1.51 Å, 1 Ga at 1.96 Å
O ×1 at 0.3328 0.4636 0.1505; neighbours 1 P at 1.53 Å, 2 Rb at 2.98–3.09 Å
O ×1 at 0.9477 0.5585 0.6911; neighbours 1 P at 1.52 Å, 2 Rb at 2.82–3.06 Å
O ×1 at 0.1697 0.9949 0.3859; neighbours 1 P at 1.55 Å, 2 Rb at 2.98–3.08 Å
O ×1 at 0.6770 0.6791 0.0356; neighbours 1 P at 1.54 Å, 2 Rb at 2.92 Å
O ×1 at 0.1768 0.2843 0.3783; neighbours 1 P at 1.53 Å, 1 Rb at 2.83 Å
O ×1 at 0.6250 0.9543 0.6331; neighbours 1 P at 1.55 Å, 1 Rb at 2.82 Å
O ×1 at 0.6661 0.4256 0.1373; neighbours 1 P at 1.53 Å, 2 Rb at 3.10–3.14 Å
O ×1 at 0.9090 0.7010 0.5671; neighbours 1 P at 1.54 Å, 1 Rb at 2.92 Å
O ×1 at 0.3402 0.8270 0.2415; neighbours 1 P at 1.52 Å, 2 Rb at 2.85–2.94 Å
O ×1 at 0.4080 0.5945 0.8356; neighbours 1 P at 1.53 Å, 2 Rb at 2.99 Å
O ×1 at 0.8152 0.1551 0.3670; neighbours 1 P at 1.54 Å, 2 Rb at 3.32–3.44 Å
O ×1 at 0.7229 0.2307 0.7788; neighbours 1 P at 1.52 Å, 2 Rb at 2.83 Å
Volume 542.8 Å³ per formula unit, formation energy -1.498 eV/atom

---

GaZrPS2O12
Space group Cc (No. 9), 204 atoms in the conventional cell
Cell: a = 14.775 Å, b = 8.524 Å, c = 22.007 Å, β = 90.61 °
Zr ×4 at 0.0016 0.0023 0.6413; neighbours 6 O at 2.00–2.11 Å
Zr ×4 at 0.1664 0.5017 0.9694; neighbours 6 O at 2.00–2.10 Å
Zr ×4 at 0.3280 0.9866 0.3051; neighbours 6 O at 1.96–2.14 Å
Ga ×4 at 0.4978 0.5002 0.3566; neighbours 6 O at 1.85–2.07 Å
Ga ×4 at 0.1728 0.4947 0.6847; neighbours 6 O at 1.85–2.04 Å
Ga ×4 at 0.3250 0.9965 0.0219; neighbours 6 O at 1.84–2.03 Å
P ×4 at 0.3539 0.6138 0.2526; neighbours 4 O at 1.51–1.55 Å
P ×4 at 0.1787 0.2179 0.5856; neighbours 4 O at 1.50–1.54 Å
P ×4 at 0.1805 0.1261 0.9164; neighbours 4 O at 1.51–1.54 Å
S ×4 at 0.0115 0.7102 0.2516; neighbours 4 O at 1.45–1.47 Å
S ×4 at 0.1356 0.1600 0.2495; neighbours 4 O at 1.45–1.48 Å
S ×4 at 0.0209 0.6228 0.5831; neighbours 4 O at 1.44–1.49 Å
S ×4 at 0.3046 0.6602 0.5813; neighbours 4 O at 1.45–1.48 Å
S ×4 at 0.3444 0.7157 0.9185; neighbours 4 O at 1.45–1.48 Å
S ×4 at 0.4685 0.1610 0.9190; neighbours 4 O at 1.45–1.48 Å
O ×4 at 0.0245 0.8118 0.3042; neighbours 1 S at 1.46 Å, 1 Ga at 2.02 Å
O ×4 at 0.3958 0.5545 0.3115; neighbours 1 P at 1.52 Å, 1 Ga at 1.85 Å
O ×4 at 0.0826 0.1365 0.3040; neighbours 1 S at 1.45 Å, 1 Ga at 2.07 Å
O ×4 at 0.4835 0.7001 0.6975; neighbours 1 S at 1.47 Å, 1 Zr at 2.11 Å
O ×4 at 0.1092 0.9523 0.7015; neighbours 1 S at 1.48 Å, 1 Zr at 2.10 Å
O ×4 at 0.4231 0.3923 0.7014; neighbours 1 P at 1.53 Å, 1 Zr at 2.00 Å
O ×4 at 0.2030 0.3185 0.6401; neighbours 1 P at 1.51 Å, 1 Ga at 1.85 Å
O ×4 at 0.0611 0.5276 0.6313; neighbours 1 S at 1.46 Å, 1 Ga at 2.04 Å
O ×4 at 0.2379 0.6486 0.6293; neighbours 1 S at 1.46 Å, 1 Ga at 2.04 Å
O ×4 at 0.1703 0.6799 0.0283; neighbours 1 P at 1.54 Å, 1 Zr at 2.00 Å
O ×4 at 0.2665 0.3920 0.0229; neighbours 1 S at 1.47 Å, 1 Zr at 2.10 Å
O ×4 at 0.0693 0.3980 0.0257; neighbours 1 S at 1.47 Å, 1 Zr at 2.10 Å
O ×4 at 0.3446 0.8004 0.9760; neighbours 1 S at 1.46 Å, 1 Ga at 1.98 Å
O ×4 at 0.2330 0.0735 0.9719; neighbours 1 P at 1.51 Å, 1 Ga at 1.86 Å
O ×4 at 0.4236 0.1016 0.9725; neighbours 1 S at 1.45 Å, 1 Ga at 2.03 Å
O ×4 at 0.3282 0.1810 0.3669; neighbours 1 S at 1.46 Å, 1 Zr at 2.14 Å
O ×4 at 0.4312 0.9077 0.3630; neighbours 1 S at 1.47 Å, 1 Zr at 2.09 Å
O ×4 at 0.2377 0.8942 0.3590; neighbours 1 P at 1.54 Å, 1 Zr at 1.96 Å
O ×4 at 0.4308 0.3636 0.4131; neighbours 1 S at 1.45 Å, 1 Ga at 1.98 Å
O ×4 at 0.4628 0.6695 0.4166; neighbours 1 S at 1.45 Å, 1 Ga at 2.03 Å
O ×4 at 0.0950 0.9686 0.4090; neighbours 1 P at 1.51 Å, 1 Ga at 1.85 Å
O ×4 at 0.0861 0.1371 0.5942; neighbours 1 P at 1.54 Å, 1 Zr at 2.00 Å
O ×4 at 0.0292 0.7921 0.5981; neighbours 1 S at 1.49 Å, 1 Zr at 2.07 Å
O ×4 at 0.3832 0.5575 0.5941; neighbours 1 S at 1.48 Å, 1 Zr at 2.08 Å
O ×4 at 0.0956 0.3732 0.7414; neighbours 1 S at 1.45 Å, 1 Ga at 1.99 Å
O ×4 at 0.1237 0.6797 0.7286; neighbours 1 S at 1.45 Å, 1 Ga at 1.99 Å
O ×4 at 0.2711 0.4840 0.7384; neighbours 1 P at 1.51 Å, 1 Ga at 1.86 Å
O ×4 at 0.2698 0.5991 0.9186; neighbours 1 S at 1.48 Å, 1 Zr at 2.08 Å
O ×4 at 0.1603 0.3025 0.9212; neighbours 1 P at 1.54 Å, 1 Zr at 2.00 Å
O ×4 at 0.0647 0.6119 0.9207; neighbours 1 S at 1.48 Å, 1 Zr at 2.06 Å
O ×4 at 0.2499 0.9063 0.0784; neighbours 1 P at 1.50 Å, 1 Ga at 1.84 Å
O ×4 at 0.3369 0.1797 0.0765; neighbours 1 S at 1.45 Å, 1 Ga at 1.98 Å
O ×4 at 0.4264 0.9166 0.0757; neighbours 1 S at 1.44 Å, 1 Ga at 2.02 Å
O ×4 at 0.4374 0.0979 0.2622; neighbours 1 S at 1.47 Å, 1 Zr at 2.11 Å
O ×4 at 0.3299 0.7899 0.2584; neighbours 1 P at 1.55 Å, 1 Zr at 1.97 Å
O ×4 at 0.2327 0.1284 0.2611; neighbours 1 S at 1.48 Å, 1 Zr at 2.09 Å
Volume 231.0 Å³ per formula unit, formation energy -2.251 eV/atom

---

NaCa2Zn2V3O12
Space group I4_1/acd (No. 142), 160 atoms in the conventional cell, origin choice 2
Cell: a = 12.395 Å, c = 12.384 Å
Na ×8 at 0.5000 0.2500 0.8750; neighbours 8 O at 2.46–2.56 Å
Ca ×16 at 0.7500 0.6285 0.5000; neighbours 8 O at 2.41–2.51 Å
V ×8 at 0.5000 0.7500 0.3750; neighbours 4 O at 1.72 Å
V ×16 at 0.7500 0.1224 0.0000; neighbours 4 O at 1.70–1.73 Å
Zn ×16 at 0.2500 0.2500 0.7500; neighbours 6 O at 2.08–2.10 Å
O ×32 at 0.4591 0.9498 0.1560; neighbours 1 V at 1.70 Å, 1 Zn at 2.09 Å, 1 Ca at 2.41 Å, 1 Na at 2.56 Å
O ×32 at 0.6556 0.4659 0.5533; neighbours 1 V at 1.73 Å, 1 Zn at 2.08 Å, 2 Ca at 2.42–2.51 Å
O ×32 at 0.5556 0.6549 0.4595; neighbours 1 V at 1.72 Å, 1 Zn at 2.10 Å, 1 Na at 2.46 Å, 1 Ca at 2.48 Å
Volume 237.8 Å³ per formula unit, formation energy -2.600 eV/atom

---

LiMnH2PO5
Space group P1 (No. 1), 20 atoms in the conventional cell
Cell: a = 4.933 Å, b = 5.653 Å, c = 8.021 Å, α = 89.86 °, β = 89.84 °, γ = 81.35 °
Li ×1 at 0.4616 0.8986 0.4630; neighbours 3 O at 1.90–1.98 Å
Li ×1 at 0.9623 0.3988 0.5361; neighbours 3 O at 1.91–1.98 Å
Mn ×1 at 0.1348 0.5415 0.9558; neighbours 5 O at 2.07–2.27 Å
Mn ×1 at 0.6341 0.0407 0.0441; neighbours 5 O at 2.08–2.27 Å
P ×1 at 0.1800 0.0229 0.7775; neighbours 4 O at 1.52–1.56 Å
P ×1 at 0.6777 0.5212 0.2227; neighbours 4 O at 1.52–1.56 Å
H ×1 at 0.2595 0.8365 0.2140; neighbours 1 O at 0.98 Å
H ×1 at 0.6477 0.6143 0.7688; neighbours 1 O at 0.99 Å
H ×1 at 0.7615 0.3383 0.7862; neighbours 1 O at 0.98 Å
H ×1 at 0.1449 0.1126 0.2311; neighbours 1 O at 0.99 Å
O ×1 at 0.2037 0.0999 0.5965; neighbours 1 P at 1.52 Å, 2 Li at 1.90–1.97 Å
O ×1 at 0.7012 0.5985 0.4034; neighbours 1 P at 1.52 Å, 2 Li at 1.91–1.98 Å
O ×1 at 0.8792 0.0311 0.8281; neighbours 1 P at 1.53 Å, 1 Mn at 2.11 Å
O ×1 at 0.3768 0.5299 0.1727; neighbours 1 P at 1.53 Å, 1 Mn at 2.11 Å
O ×1 at 0.3120 0.9932 0.2397; neighbours 2 H at 0.98 Å, 1 Li at 1.98 Å, 1 Mn at 2.27 Å
O ×1 at 0.8146 0.4948 0.7599; neighbours 2 H at 0.98 Å, 1 Li at 1.98 Å, 1 Mn at 2.27 Å
O ×1 at 0.3342 0.7687 0.8085; neighbours 1 P at 1.54 Å, 1 Mn at 2.09 Å
O ×1 at 0.8090 0.6950 0.1067; neighbours 1 P at 1.56 Å, 2 Mn at 2.08–2.09 Å
O ×1 at 0.8314 0.2669 0.1922; neighbours 1 P at 1.54 Å, 1 Mn at 2.09 Å
O ×1 at 0.3108 0.1967 0.8927; neighbours 1 P at 1.56 Å, 2 Mn at 2.07–2.09 Å
Volume 110.6 Å³ per formula unit, formation energy -2.088 eV/atom

---

MnFe3P2
Space group Pm (No. 6), 18 atoms in the conventional cell
Cell: a = 5.889 Å, b = 3.408 Å, c = 10.218 Å, β = 90.12 °
Mn ×1 at 0.4079 0.0000 0.0003; neighbours 5 P at 2.43–2.48 Å, 9 Fe at 2.61–3.11 Å, 3 Mn at 3.12–3.41 Å
Mn ×1 at 0.9102 0.0000 0.4978; neighbours 5 P at 2.44–2.48 Å, 9 Fe at 2.61–3.09 Å, 3 Mn at 3.10–3.41 Å
Mn ×1 at 0.7975 0.0000 0.7943; neighbours 5 P at 2.43–2.48 Å, 8 Fe at 2.62–3.10 Å, 4 Mn at 3.10–3.41 Å
Fe ×1 at 0.2984 0.0000 0.2949; neighbours 5 P at 2.40–2.47 Å, 10 Fe at 2.60–3.41 Å, 2 Mn at 3.08 Å
Fe ×1 at 0.2952 0.0000 0.7042; neighbours 5 P at 2.40–2.46 Å, 8 Fe at 2.62–3.41 Å, 4 Mn at 3.07–3.10 Å
Fe ×1 at 0.7971 0.0000 0.2059; neighbours 5 P at 2.37–2.47 Å, 10 Fe at 2.60–3.41 Å, 2 Mn at 3.05–3.11 Å
Fe ×1 at 0.7446 0.5000 0.0014; neighbours 4 P at 2.22–2.25 Å, 6 Fe at 2.60–3.41 Å, 4 Mn at 2.61–2.74 Å
Fe ×1 at 0.2456 0.5000 0.4987; neighbours 4 P at 2.23–2.25 Å, 8 Fe at 2.59–3.41 Å, 2 Mn at 2.61 Å
Fe ×1 at 0.6265 0.5000 0.6267; neighbours 4 P at 2.23–2.27 Å, 6 Fe at 2.59–3.41 Å, 4 Mn at 2.62–2.73 Å
Fe ×1 at 0.1278 0.5000 0.1288; neighbours 4 P at 2.21–2.27 Å, 8 Fe at 2.60–3.41 Å, 2 Mn at 2.71 Å
Fe ×1 at 0.1267 0.5000 0.8732; neighbours 4 P at 2.24–2.30 Å, 6 Fe at 2.61–3.41 Å, 4 Mn at 2.70 Å
Fe ×1 at 0.6273 0.5000 0.3718; neighbours 4 P at 2.21–2.29 Å, 8 Fe at 2.60–3.41 Å, 2 Mn at 2.71 Å
P ×1 at 0.0024 0.5000 0.6656; neighbours 5 Fe at 2.23–2.46 Å, 4 Mn at 2.47 Å
P ×1 at 0.5016 0.5000 0.1678; neighbours 7 Fe at 2.21–2.47 Å, 2 Mn at 2.48 Å
P ×1 at 0.4996 0.5000 0.8323; neighbours 5 Fe at 2.23–2.46 Å, 4 Mn at 2.48 Å
P ×1 at 0.0011 0.5000 0.3321; neighbours 7 Fe at 2.21–2.47 Å, 2 Mn at 2.46 Å
P ×1 at 0.9950 0.0000 0.0039; neighbours 7 Fe at 2.25–2.37 Å, 2 Mn at 2.43 Å
P ×1 at 0.4957 0.0000 0.5003; neighbours 8 Fe at 2.25–2.40 Å, 1 Mn at 2.44 Å
Volume 68.3 Å³ per formula unit, formation energy -0.473 eV/atom

---

Li6V3P8O29
Space group P1 (No. 1), 92 atoms in the conventional cell
Cell: a = 9.582 Å, b = 9.588 Å, c = 13.915 Å, α = 89.74 °, β = 89.45 °, γ = 60.06 °
Li: neighbours 4 to 5 O at 1.84–2.44 Å
V: neighbours 6 O at 1.77–2.03 Å
P: neighbours 4 O at 1.47–1.61 Å
O: neighbours 1 to 2 P at 1.47–1.61 Å, 0 to 3 Li at 1.84–2.44 Å, 0 to 1 V at 1.77–2.03 Å
Volume 553.9 Å³ per formula unit, formation energy -2.534 eV/atom

---

Sr2Cu2GdIrO8
Space group P4/mmm (No. 123), 14 atoms in the conventional cell
Cell: a = 3.828 Å, c = 11.572 Å
Sr ×2 at 0.0000 0.0000 0.6916; neighbours 12 O at 2.72–2.93 Å
Gd ×1 at 0.0000 0.0000 0.0000; neighbours 8 O at 2.40 Å
Cu ×2 at 0.5000 0.5000 0.8573; neighbours 5 O at 1.92–2.16 Å
Ir ×1 at 0.5000 0.5000 0.5000; neighbours 6 O at 1.91–1.98 Å
O ×4 at 0.5000 0.0000 0.8742; neighbours 2 Cu at 1.92 Å, 2 Gd at 2.40 Å, 2 Sr at 2.85 Å
O ×2 at 0.5000 0.5000 0.6710; neighbours 1 Ir at 1.98 Å, 1 Cu at 2.16 Å, 4 Sr at 2.72 Å
O ×2 at 0.5000 0.0000 0.5000; neighbours 2 Ir at 1.91 Å, 4 Sr at 2.93 Å
Volume 169.6 Å³ per formula unit, formation energy -2.032 eV/atom

---

Pr3Zn2As6
Space group P1 (No. 1), 22 atoms in the conventional cell
Cell: a = 5.865 Å, b = 9.641 Å, c = 9.964 Å, α = 114.19 °, β = 91.84 °, γ = 92.90 °
Pr ×1 at 0.7552 0.0239 0.1462; neighbours 7 As at 2.88–3.23 Å, 1 Zn at 3.05 Å, 7 Pr at 4.08–4.48 Å
Pr ×1 at 0.7832 0.3000 0.8925; neighbours 9 As at 2.94–3.63 Å, 3 Zn at 3.00–3.27 Å, 4 Pr at 4.10–4.36 Å
Pr ×1 at 0.8033 0.6645 0.5127; neighbours 9 As at 2.96–3.94 Å, 2 Zn at 3.17–3.43 Å, 5 Pr at 4.11–4.92 Å
Pr ×1 at 0.1786 0.6941 0.1320; neighbours 9 As at 2.98–3.86 Å, 4 Zn at 3.10–3.89 Å, 5 Pr at 4.09–4.73 Å
Pr ×1 at 0.2414 0.9750 0.8403; neighbours 7 As at 2.92–3.36 Å, 1 Zn at 3.19 Å, 7 Pr at 4.08–4.92 Å
Pr ×1 at 0.2845 0.3267 0.4330; neighbours 10 As at 2.89–3.96 Å, 2 Zn at 3.22–3.53 Å, 4 Pr at 4.15–4.34 Å
Zn ×1 at 0.5957 0.5165 0.1828; neighbours 5 As at 2.42–2.73 Å, 4 Pr at 3.07–3.89 Å
Zn ×1 at 0.4322 0.9882 0.3661; neighbours 4 As at 2.45–2.59 Å, 1 Zn at 2.65 Å, 3 Pr at 3.05–3.22 Å
Zn ×1 at 0.3819 0.4865 0.8204; neighbours 5 As at 2.39–2.83 Å, 3 Pr at 3.23–3.53 Å
Zn ×1 at 0.6039 0.0210 0.6280; neighbours 4 As at 2.43–2.66 Å, 1 Zn at 2.65 Å, 3 Pr at 3.00–3.43 Å
As ×1 at 0.7636 0.8140 0.2954; neighbours 2 Zn at 2.56–2.73 Å, 1 As at 2.57 Å, 4 Pr at 2.96–3.67 Å
As ×1 at 0.6909 0.6562 0.0171; neighbours 1 As at 2.57 Å, 2 Zn at 2.58 Å, 4 Pr at 2.99–3.23 Å
As ×1 at 0.7413 0.9534 0.8251; neighbours 1 Zn at 2.43 Å, 5 Pr at 2.92–3.26 Å
As ×1 at 0.7402 0.4428 0.6686; neighbours 2 As at 2.49 Å, 1 Zn at 2.58 Å, 4 Pr at 3.07–3.96 Å
As ×1 at 0.7848 0.1718 0.5015; neighbours 1 As at 2.49 Å, 2 Zn at 2.50–2.59 Å, 4 Pr at 3.22–3.57 Å
As ×1 at 0.7826 0.3522 0.2747; neighbours 1 Zn at 2.42 Å, 5 Pr at 2.88–3.63 Å
As ×1 at 0.2342 0.8612 0.5039; neighbours 1 As at 2.41 Å, 2 Zn at 2.46–2.56 Å, 4 Pr at 3.07–3.94 Å
As ×1 at 0.2517 0.0177 0.1549; neighbours 1 Zn at 2.45 Å, 5 Pr at 2.91–3.12 Å
As ×1 at 0.2658 0.3303 0.9975; neighbours 1 As at 2.54 Å, 2 Zn at 2.66–2.83 Å, 4 Pr at 2.94–3.28 Å
As ×1 at 0.1126 0.5978 0.7156; neighbours 1 Zn at 2.39 Å, 1 As at 2.50 Å, 4 Pr at 2.96–3.86 Å
As ×1 at 0.2703 0.2101 0.7185; neighbours 2 Zn at 2.47–2.66 Å, 1 As at 2.54 Å, 4 Pr at 2.98–3.46 Å
As ×1 at 0.3021 0.5960 0.3732; neighbours 1 As at 2.41 Å, 1 Zn at 2.51 Å, 4 Pr at 2.89–3.26 Å
Volume 256.2 Å³ per formula unit, formation energy -0.845 eV/atom